Li2J2Si2O7, J = Cr, Mn, Fe, Co and Ni, space group P2_1/c (No. 14) (calculated, ±0.03 eV per atom)

| compound | a (Å) | b (Å) | c (Å) | β (°) | volume per formula unit (Å³) | energy of formation (eV per formula unit) |
| --- | --- | --- | --- | --- | --- | --- |
| Li2Cr2Si2O7 | 5.490 | 13.445 | 9.614 | 124.4 | 146.3 | -32.66 |
| Li2Mn2Si2O7 | 5.445 | 13.225 | 10.002 | 122.9 | 151.3 | -34.71 |
| Li2Fe2Si2O7 | 5.409 | 13.175 | 9.761 | 123.0 | 145.8 | -31.92 |
| Li2Co2Si2O7 | 5.402 | 12.958 | 9.791 | 123.0 | 143.6 | -31.29 |
| Li2Ni2Si2O7 | 5.423 | 12.852 | 9.515 | 123.3 | 138.5 | -30.69 |

Li3ZSi6O15, Z = Ti, V, Cr and Fe, space group Pnma (No. 62) (±3 kJ/mol per atom)

compound: Li3TiSi6O15, Li3VSi6O15, Li3CrSi6O15, Li3FeSi6O15
a (Å): 14.751, 14.755, 14.696, 14.740
b (Å): 7.892, 7.793, 7.800, 7.879
c (Å): 9.799, 9.777, 9.703, 9.717
Z–O distance (Å): 2.01, 1.99, 1.93, 1.94
energy of formation (kJ/mol): -7335, -7185, -7126, -6971

Li2GSiO4, G = Mn, Fe, Co and Ni, space group Pca2_1 (No. 29)

compound,a (Å),b (Å),c (Å),G–O distance (Å),formation energy from the elements (kJ/mol)
Li2MnSiO4,10.483,5.302,12.910,1.96,−2030
Li2FeSiO4,10.486,5.286,12.651,1.91,−1895
Li2CoSiO4,10.292,5.195,12.899,1.91,−1875
Li2NiSiO4,10.375,5.151,12.747,1.89,−1825